# Crystal structure (calculated, ±3 kJ/mol per atom)

### NaSc2I6
Space group P-31c (No. 163), 18 atoms in the conventional cell
Cell: a = 7.436 Å, c = 13.494 Å
Na ×2 at 0.3333 0.6667 0.7500; neighbours 6 I at 3.14 Å
Sc ×2 at 0.0000 0.0000 0.0000; neighbours 6 I at 2.89 Å
Sc ×2 at 0.0000 0.0000 0.2500; neighbours 6 I at 2.91 Å
I ×12 at 0.9825 0.6742 0.8763; neighbours 2 Sc at 2.89–2.91 Å, 1 Na at 3.14 Å
Volume 323.1 Å³ per formula unit, formation energy −1225 kJ/mol